Crystal structures of Ba6CaI14 (calculated, ±7 meV/atom)

1) P-1, 958.6 Å³ per formula unit, energy above the lowest 0 meV/atom; a = 8.624 Å, b = 12.417 Å, c = 18.989 Å, α = 94.6 °, β = 92.6 °, γ = 108.5 °
   Ba: 7 to 8 I at 3.32–4.12 Å
   Ca: 6 I at 2.90–3.12 Å
   I: 3 to 4 Ba at 3.32–4.12 Å, 0 to 1 Ca at 2.90–3.12 Å
2) Cmce, 955.2 Å³ per formula unit, energy above the lowest 32 meV/atom; a = 23.854 Å, b = 19.217 Å, c = 8.335 Å
   Ba: 8 I at 3.26–4.00 Å
   Ca: 6 I at 2.98–3.10 Å
   I: 0 to 1 Ca at 2.98–3.10 Å, 2 to 4 Ba at 3.26–4.00 Å